## Crystal structures (computed, machine-learned potential, ±0.03 eV/atom)

Sr2CaI6
Space group Pc (No. 7), 18 atoms in the conventional cell
Cell: a = 11.975 Å, b = 7.610 Å, c = 8.278 Å, β = 103.26 °
Sr ×2 at 0.3050 0.2906 0.7208; neighbours 7 I at 3.25–3.47 Å
Sr ×2 at 0.6437 0.7242 0.7218; neighbours 7 I at 3.26–3.50 Å
Ca ×2 at 0.9958 0.2447 0.0296; neighbours 6 I at 3.05–3.23 Å
I ×2 at 0.1183 0.4471 0.3661; neighbours 2 Ca at 3.22 Å, 2 Sr at 3.42–3.47 Å
I ×2 at 0.5503 0.9205 0.3665; neighbours 3 Sr at 3.26–3.32 Å
I ×2 at 0.2353 0.9144 0.5388; neighbours 1 Ca at 3.10 Å, 2 Sr at 3.25–3.33 Å
I ×2 at 0.8064 0.5128 0.0321; neighbours 1 Ca at 3.05 Å, 2 Sr at 3.27–3.30 Å
I ×2 at 0.4669 0.5697 0.9741; neighbours 4 Sr at 3.29–3.50 Å
I ×2 at 0.8784 0.0138 0.2504; neighbours 2 Ca at 3.10–3.11 Å, 1 Sr at 3.41 Å
Volume 367.2 Å³ per formula unit, formation energy -1.897 eV/atom

---

Sr2CaI6
Space group P2_1/c (No. 14), 36 atoms in the conventional cell
Cell: a = 9.322 Å, b = 18.430 Å, c = 10.029 Å, β = 119.85 °
Sr ×4 at 0.7254 0.0769 0.2492; neighbours 8 I at 3.24–3.67 Å
Sr ×4 at 0.2097 0.2435 0.2299; neighbours 7 I at 3.18–3.88 Å
Ca ×4 at 0.1604 0.9156 0.2097; neighbours 6 I at 3.01–3.27 Å
I ×4 at 0.0543 0.0800 0.1653; neighbours 2 Ca at 3.15–3.27 Å, 2 Sr at 3.27–3.56 Å
I ×4 at 0.0750 0.4148 0.1443; neighbours 1 Ca at 3.19 Å, 3 Sr at 3.35–3.67 Å
I ×4 at 0.4272 0.9466 0.1259; neighbours 1 Ca at 3.05 Å, 2 Sr at 3.32–3.41 Å
I ×4 at 0.0779 0.7495 0.1538; neighbours 1 Ca at 3.14 Å, 3 Sr at 3.42–3.56 Å
I ×4 at 0.4363 0.6067 0.0353; neighbours 1 Ca at 3.01 Å, 2 Sr at 3.24–3.88 Å
I ×4 at 0.4276 0.2031 0.0753; neighbours 3 Sr at 3.18–3.37 Å
Volume 373.6 Å³ per formula unit, formation energy -1.870 eV/atom

---

SrCa2I6
Space group Pbcn (No. 60), 36 atoms in the conventional cell
Cell: a = 7.137 Å, b = 26.648 Å, c = 7.929 Å
Sr ×4 at 0.5000 0.1197 0.7500; neighbours 6 I at 3.24 Å
Ca ×4 at 0.5000 0.4530 0.7500; neighbours 6 I at 3.10–3.13 Å
Ca ×4 at 0.5000 0.2136 0.2500; neighbours 6 I at 3.12 Å
I ×8 at 0.7440 0.4654 0.0710; neighbours 2 Ca at 3.10–3.13 Å, 1 Sr at 3.24 Å
I ×8 at 0.7471 0.2941 0.0701; neighbours 2 Ca at 3.12 Å, 1 Sr at 3.25 Å
I ×8 at 0.7519 0.1305 0.0879; neighbours 2 Ca at 3.12 Å, 1 Sr at 3.24 Å
Volume 377.0 Å³ per formula unit, formation energy -1.858 eV/atom

---

Sr2CaI6
Space group P321 (No. 150), 27 atoms in the conventional cell
Cell: a = 13.742 Å, c = 7.232 Å
Sr ×3 at 0.0000 0.6503 0.0000; neighbours 6 I at 3.25–3.27 Å
Sr ×3 at 0.0000 0.3165 0.5000; neighbours 6 I at 3.24–3.26 Å
Ca ×2 at 0.3333 0.6667 0.4983; neighbours 6 I at 3.11 Å
Ca ×1 at 0.0000 0.0000 0.0000; neighbours 6 I at 3.11 Å
I ×6 at 0.0924 0.8786 0.7540; neighbours 1 Ca at 3.11 Å, 2 Sr at 3.24–3.26 Å
I ×6 at 0.2288 0.7755 0.2493; neighbours 1 Ca at 3.11 Å, 2 Sr at 3.25–3.27 Å
I ×6 at 0.1205 0.5452 0.7473; neighbours 1 Ca at 3.11 Å, 2 Sr at 3.25 Å
Volume 394.3 Å³ per formula unit, formation energy -1.898 eV/atom
Same arrangement of atoms: BaSr2I6, In2TeO6, NiU2O6, Sc2TeO6


### SrCaI4
Space group P2_1/c (No. 14), 24 atoms in the conventional cell
Cell: a = 9.825 Å, b = 10.568 Å, c = 11.016 Å, β = 123.94 °
Sr ×4 at 0.4780 0.2270 0.6492; neighbours 8 I at 3.32–3.66 Å
Ca ×4 at 0.0044 0.5464 0.2210; neighbours 6 I at 3.03–3.24 Å
I ×4 at 0.2447 0.5164 0.1245; neighbours 2 Ca at 3.10–3.24 Å, 2 Sr at 3.35–3.66 Å
I ×4 at 0.3279 0.0692 0.3105; neighbours 1 Ca at 3.09 Å, 3 Sr at 3.56–3.59 Å
I ×4 at 0.9248 0.8128 0.0930; neighbours 2 Ca at 3.03–3.05 Å, 1 Sr at 3.44 Å
I ×4 at 0.3355 0.6489 0.4975; neighbours 1 Ca at 3.16 Å, 2 Sr at 3.32–3.35 Å
Volume 237.2 Å³ per formula unit, formation energy -1.845 eV/atom

### SrCa2I6
Space group P4_2/mnm (No. 136), 18 atoms in the conventional cell
Cell: a = 7.428 Å, c = 14.151 Å
Sr ×2 at 0.5000 0.5000 0.0000; neighbours 6 I at 3.23 Å
Ca ×4 at 0.5000 0.5000 0.3330; neighbours 6 I at 3.11–3.12 Å
I ×8 at 0.7026 0.2974 0.1727; neighbours 2 Ca at 3.11 Å, 1 Sr at 3.24 Å
I ×4 at 0.6923 0.3077 0.5000; neighbours 2 Ca at 3.11 Å, 1 Sr at 3.23 Å
Volume 390.4 Å³ per formula unit, formation energy -1.849 eV/atom

### Sr2CaI6
Space group Pbcn (No. 60), 36 atoms in the conventional cell
Cell: a = 21.793 Å, b = 8.974 Å, c = 8.043 Å
Sr ×8 at 0.8365 0.3500 0.2379; neighbours 6 I at 3.24–3.27 Å
Ca ×4 at 0.0000 0.1360 0.7500; neighbours 6 I at 3.11–3.13 Å
I ×8 at 0.9198 0.8964 0.9304; neighbours 2 Ca at 3.12 Å, 1 Sr at 3.25 Å
I ×8 at 0.9196 0.3863 0.9059; neighbours 1 Ca at 3.11 Å, 2 Sr at 3.24–3.27 Å
I ×8 at 0.7508 0.3972 0.5629; neighbours 3 Sr at 3.24–3.26 Å
Volume 393.2 Å³ per formula unit, formation energy -1.896 eV/atom

### SrCaI4
Space group Pbcn (No. 60), 24 atoms in the conventional cell
Cell: a = 7.159 Å, b = 18.390 Å, c = 7.823 Å
Sr ×4 at 0.0000 0.6799 0.2500; neighbours 6 I at 3.25 Å
Ca ×4 at 0.0000 0.9356 0.2500; neighbours 6 I at 3.10–3.12 Å
I ×8 at 0.7505 0.1869 0.5983; neighbours 1 Ca at 3.11 Å, 2 Sr at 3.26 Å
I ×8 at 0.7526 0.0533 0.0739; neighbours 2 Ca at 3.10–3.12 Å, 1 Sr at 3.25 Å
Volume 257.5 Å³ per formula unit, formation energy -1.881 eV/atom